Crystal structures (calculated, ±5 kJ/mol per atom)

TbOsB2
Space group Pnma (No. 62), 16 atoms in the conventional cell
Cell: a = 5.874 Å, b = 5.303 Å, c = 6.358 Å
Tb ×4 at 0.5104 0.2500 0.6640; neighbours 8 B at 2.60–2.93 Å, 7 Os at 2.94–3.45 Å, 4 Tb at 3.13–3.38 Å
B ×8 at 0.8641 0.0819 0.4610; neighbours 2 B at 1.78–1.88 Å, 3 Os at 2.25–2.27 Å, 4 Tb at 2.60–2.93 Å
Os ×4 at 0.6789 0.2500 0.1833; neighbours 6 B at 2.25–2.27 Å, 7 Tb at 2.94–3.45 Å, 2 Os at 3.06 Å
Volume 49.5 Å³ per formula unit, formation energy -216 kJ/mol

SrNdMnHfO6
Space group P1 (No. 1), 10 atoms in the conventional cell
Cell: a = 5.464 Å, b = 5.552 Å, c = 5.655 Å, α = 118.79 °, β = 118.24 °, γ = 90.28 °
Sr ×1 at 0.2438 0.7416 0.4860; neighbours 12 O at 2.45–3.27 Å
Nd ×1 at 0.7691 0.2676 0.5380; neighbours 12 O at 2.35–3.33 Å
Hf ×1 at 0.0009 0.9995 0.0020; neighbours 6 O at 2.03–2.10 Å
Mn ×1 at 0.5037 0.4997 0.0022; neighbours 6 O at 1.90–2.22 Å
O ×1 at 0.1752 0.1918 0.4806; neighbours 1 Hf at 2.03 Å, 1 Mn at 2.22 Å, 2 Nd at 2.40–3.11 Å, 2 Sr at 2.54–3.06 Å
O ×1 at 0.7935 0.8362 0.5163; neighbours 1 Hf at 2.07 Å, 1 Mn at 2.20 Å, 2 Nd at 2.35–3.22 Å, 2 Sr at 2.59–2.96 Å
O ×1 at 0.7851 0.3019 0.9981; neighbours 1 Mn at 1.90 Å, 1 Hf at 2.06 Å, 2 Nd at 2.47–3.19 Å, 2 Sr at 2.60–3.15 Å
O ×1 at 0.2024 0.6832 0.9715; neighbours 1 Mn at 1.92 Å, 1 Hf at 2.06 Å, 2 Nd at 2.44–3.30 Å, 2 Sr at 2.66–3.02 Å
O ×1 at 0.6652 0.7088 0.8905; neighbours 1 Mn at 1.94 Å, 1 Hf at 2.06 Å, 2 Sr at 2.45–3.27 Å, 2 Nd at 2.58–3.23 Å
O ×1 at 0.3612 0.2696 0.1149; neighbours 1 Mn at 1.97 Å, 1 Hf at 2.10 Å, 2 Nd at 2.38–3.33 Å, 2 Sr at 2.77–3.07 Å
Volume 126.3 Å³ per formula unit, formation energy -3183 kJ/mol